## Relaxed crystal structures (computed, from a machine-learned potential, ±4 kJ/mol per atom)

PI2
Space group P-1 (No. 2), 6 atoms in the conventional cell
Cell: a = 4.435 Å, b = 6.984 Å, c = 7.318 Å, α = 80.90 °, β = 73.86 °, γ = 81.77 °
P ×2 at 0.6083 0.1402 0.9624
I ×2 at 0.4432 0.2275 0.6613
I ×2 at 0.1821 0.3118 0.1943
Volume 106.9 Å³ per formula unit, formation energy -23 kJ/mol

Pb5P28I2
Space group P2_1/c (No. 14), 140 atoms in the conventional cell
Cell: a = 9.809 Å, b = 17.575 Å, c = 20.427 Å, β = 112.22 °
P ×4 at 0.3888 0.1026 0.2180
P ×4 at 0.0694 0.0974 0.2371
P ×4 at 0.7222 0.1016 0.2306
P ×4 at 0.3517 0.5147 0.6724
P ×4 at 0.7623 0.1331 0.5265
P ×4 at 0.5398 0.4919 0.4049
P ×4 at 0.4613 0.1104 0.0626
P ×4 at 0.0375 0.0284 0.6504
P ×4 at 0.3151 0.8497 0.3207
P ×4 at 0.8823 0.4898 0.4007
P ×4 at 0.5321 0.5216 0.9299
P ×4 at 0.3589 0.4772 0.1462
P ×4 at 0.1958 0.9804 0.4213
P ×4 at 0.9144 0.6297 0.9911
P ×4 at 0.9173 0.6491 0.8273
P ×4 at 0.1329 0.4835 0.0678
P ×4 at 0.3154 0.4835 0.3221
P ×4 at 0.0275 0.8049 0.4332
P ×4 at 0.3099 0.5303 0.8465
P ×4 at 0.8627 0.1606 0.1837
P ×4 at 0.1748 0.1601 0.1741
P ×4 at 0.9786 0.0186 0.8184
P ×4 at 0.5761 0.8648 0.4871
P ×4 at 0.7959 0.5127 0.6026
P ×4 at 0.9321 0.8912 0.9298
P ×4 at 0.6291 0.3027 0.0738
P ×4 at 0.4816 0.6628 0.3337
P ×4 at 0.7108 0.6956 0.9383
Pb ×4 at 0.9591 0.2029 0.7666
Pb ×4 at 0.7502 0.1293 0.0382
Pb ×4 at 0.4037 0.3342 0.2077
Pb ×4 at 0.5685 0.3569 0.8733
Pb ×4 at 0.8108 0.6671 0.5261
I ×4 at 0.2192 0.7298 0.6228
I ×4 at 0.3507 0.2250 0.8675
Volume 815.0 Å³ per formula unit, formation energy -203 kJ/mol

P3Se4I
Space group P2_1/c (No. 14), 32 atoms in the conventional cell
Cell: a = 11.144 Å, b = 6.458 Å, c = 14.142 Å, β = 118.02 °
P ×4 at 0.1737 0.1449 0.1294
P ×4 at 0.3326 0.9023 0.9892
P ×4 at 0.2889 0.2326 0.9508
Se ×4 at 0.0998 0.2882 0.9659
Se ×4 at 0.2578 0.8368 0.1095
Se ×4 at 0.4588 0.3464 0.1076
Se ×4 at 0.3615 0.3279 0.2265
I ×4 at 0.1454 0.7716 0.8168
Volume 224.6 Å³ per formula unit, formation energy -56 kJ/mol

P4Se3I2
Space group Pnma (No. 62), 36 atoms in the conventional cell
Cell: a = 9.644 Å, b = 16.172 Å, c = 6.723 Å
P ×8 at 0.5104 0.1463 0.4486
P ×4 at 0.3759 0.7500 0.6934
P ×4 at 0.2514 0.7500 0.2285
Se ×8 at 0.1030 0.3599 0.7388
Se ×4 at 0.3303 0.2500 0.0409
I ×8 at 0.8528 0.9618 0.7767
Volume 262.1 Å³ per formula unit, formation energy -72 kJ/mol

PaI3
Space group P6_3/mmc (No. 194), 8 atoms in the conventional cell
Cell: a = 10.599 Å, c = 3.896 Å
Pa ×2 at 0.6667 0.3333 0.2500
I ×6 at 0.7975 0.2025 0.7500
Volume 189.4 Å³ per formula unit, formation energy -383 kJ/mol
Same arrangement of atoms: ScI3, ErCl3, LuI3, DyBr3

PbI2
Space group R-3m (No. 166), 9 atoms in the conventional cell
Cell: a = 4.514 Å, c = 20.992 Å
Pb ×3 at 0.6667 0.3333 0.3333
I ×6 at 0.6667 0.3333 0.0896
Volume 123.5 Å³ per formula unit, formation energy -174 kJ/mol
Same arrangement of atoms: CoO2, NiCl2, NiO2, MnCl2